# Crystal structures (computed, machine-learned potential, ±6 kJ/mol per atom)

### Ca2PI
Space group R-3m (No. 166), 12 atoms in the conventional cell
Cell: a = 4.283 Å, c = 22.032 Å
Ca ×6 at 0.3333 0.6667 0.9368; neighbours 3 P at 2.84 Å, 3 I at 3.36 Å
P ×3 at 0.0000 0.0000 0.0000; neighbours 6 Ca at 2.84 Å
I ×3 at 0.3333 0.6667 0.1667; neighbours 6 Ca at 3.36 Å
Volume 116.6 Å³ per formula unit, formation energy -614 kJ/mol
Same arrangement of atoms: KNdS2, RbTlO2, NaVSe2

---

### Tb3V
Space group Fm-3m (No. 225), 16 atoms in the conventional cell
Cell: a = 7.539 Å
Tb ×8 at 0.2500 0.7500 0.2500; neighbours 10 Tb at 3.26–3.77 Å, 4 V at 3.26 Å
Tb ×4 at 0.0000 0.0000 0.0000; neighbours 8 Tb at 3.26 Å, 6 V at 3.77 Å
V ×4 at 0.5000 0.5000 0.5000; neighbours 14 Tb at 3.26–3.77 Å
Volume 107.1 Å³ per formula unit, formation energy 128 kJ/mol
Same arrangement of atoms: Ba3Eu, Yb3Pr, Ta3Pt, Nb3Cu

---

### RhCu3
Space group P6_3/mmc (No. 194), 8 atoms in the conventional cell
Cell: a = 5.184 Å, c = 4.194 Å
Cu ×6 at 0.3293 0.1647 0.7500; neighbours 8 Cu at 2.56–2.62 Å, 4 Rh at 2.59 Å
Rh ×2 at 0.6667 0.3333 0.2500; neighbours 12 Cu at 2.59 Å
Volume 48.8 Å³ per formula unit, formation energy 24 kJ/mol
Same arrangement of atoms: Tb3Pm, CrCo3, Fe3S, NiAu3

---

### K2TlAgI6
Space group Fm-3m (No. 225), 40 atoms in the conventional cell
Cell: a = 11.702 Å
K ×8 at 0.2500 0.7500 0.7500; neighbours 12 I at 4.14 Å
Tl ×4 at 0.5000 0.0000 0.0000; neighbours 6 I at 2.94 Å
Ag ×4 at 0.5000 0.0000 0.5000; neighbours 6 I at 2.91 Å
I ×24 at 0.2516 0.0000 0.5000; neighbours 1 Ag at 2.91 Å, 1 Tl at 2.94 Å, 4 K at 4.14 Å
Volume 400.6 Å³ per formula unit, formation energy -743 kJ/mol
Same arrangement of atoms: Cs2BiAuI6, ZnEu2WO6, Sr2PrSnO6, Ba2LaBiO6

---

### UPt2Sn
Space group P6_3/mmc (No. 194), 8 atoms in the conventional cell
Cell: a = 4.114 Å, c = 11.700 Å
U ×2 at 0.0000 0.0000 0.0000; neighbours 6 Pt at 2.83 Å, 6 Sn at 3.77 Å, 6 U at 4.11 Å
Sn ×2 at 0.6667 0.3333 0.7500; neighbours 6 Pt at 2.75 Å, 6 U at 3.77 Å
Pt ×4 at 0.6667 0.3333 0.3685; neighbours 3 Sn at 2.75 Å, 1 Pt at 2.77 Å, 3 U at 2.83 Å
Volume 85.8 Å³ per formula unit, formation energy -222 kJ/mol

---

### PbBiVO5
Space group P-1 (No. 2), 16 atoms in the conventional cell
Cell: a = 5.651 Å, b = 7.081 Å, c = 7.189 Å, α = 107.43 °, β = 111.76 °, γ = 96.94 °
V ×2 at 0.6591 0.6521 0.3476; neighbours 4 O at 1.67–1.74 Å
Bi ×2 at 0.0826 0.2572 0.0334; neighbours 6 O at 2.12–2.91 Å
Pb ×2 at 0.3174 0.8846 0.6870; neighbours 8 O at 2.44–2.88 Å
O ×2 at 0.7593 0.0016 0.9816; neighbours 2 Bi at 2.12–2.25 Å, 2 Pb at 2.44–2.49 Å
O ×2 at 0.1292 0.2039 0.7127; neighbours 1 V at 1.74 Å, 1 Bi at 2.34 Å, 2 Pb at 2.60–2.86 Å
O ×2 at 0.1626 0.3112 0.3845; neighbours 1 V at 1.73 Å, 1 Bi at 2.29 Å, 1 Pb at 2.68 Å
O ×2 at 0.4492 0.6065 0.8146; neighbours 1 V at 1.73 Å, 1 Bi at 2.39 Å, 1 Pb at 2.49 Å
O ×2 at 0.3977 0.7497 0.3146; neighbours 1 V at 1.67 Å, 2 Pb at 2.79–2.88 Å, 1 Bi at 2.91 Å
Volume 123.0 Å³ per formula unit, formation energy -1382 kJ/mol